## Relaxed crystal structures (calculated, from a machine-learned potential, ±0.05 eV per atom)

### Mg6CoAl
Space group Amm2 (No. 38), 16 atoms in the conventional cell
Cell: a = 4.812 Å, b = 6.041 Å, c = 10.536 Å
Mg ×4 at 0.5000 0.2510 0.4171; neighbours 8 Mg at 2.99–3.03 Å, 2 Co at 3.02–3.05 Å, 2 Al at 3.03–3.05 Å
Mg ×4 at 0.0000 0.7409 0.0870; neighbours 8 Mg at 2.89–3.18 Å, 2 Co at 2.94 Å, 2 Al at 3.00 Å
Mg ×2 at 0.0000 0.0000 0.3307; neighbours 2 Al at 2.95 Å, 10 Mg at 2.99–3.07 Å
Mg ×2 at 0.0000 0.5000 0.3244; neighbours 10 Mg at 2.89–3.18 Å, 2 Co at 2.91 Å
Al ×2 at 0.5000 0.0000 0.1684; neighbours 10 Mg at 2.95–3.05 Å, 2 Co at 3.02 Å
Co ×2 at 0.5000 0.5000 0.1684; neighbours 10 Mg at 2.91–3.05 Å, 2 Al at 3.02 Å
Volume 153.2 Å³ per formula unit, formation energy 0.83 eV per formula unit

### NaBa2Ni3O6
Space group C2/m (No. 12), 48 atoms in the conventional cell
Cell: a = 8.264 Å, b = 11.194 Å, c = 8.199 Å, β = 119.36 °
Ba ×4 at 0.5000 0.2519 0.0000; neighbours 8 O at 2.71–2.76 Å
Ba ×4 at 0.5000 0.7299 0.5000; neighbours 10 O at 2.77–3.17 Å
Na ×4 at 0.6765 0.0000 0.8427; neighbours 6 O at 2.35–2.42 Å
Ni ×4 at 0.7005 0.0000 0.2124; neighbours 4 O at 1.86 Å
Ni ×4 at 0.9956 0.0000 0.7875; neighbours 4 O at 1.86 Å
Ni ×4 at 0.3070 0.0000 0.5061; neighbours 4 O at 1.84 Å
O ×8 at 0.1971 0.1108 0.3166; neighbours 2 Ni at 1.84–1.86 Å, 1 Na at 2.38 Å, 3 Ba at 2.76–3.01 Å
O ×8 at 0.4005 0.8882 0.6958; neighbours 2 Ni at 1.85 Å, 1 Na at 2.35 Å, 3 Ba at 2.71–3.17 Å
O ×8 at 0.8129 0.8877 0.1323; neighbours 2 Ni at 1.86 Å, 1 Na at 2.42 Å, 3 Ba at 2.74–2.94 Å
Volume 165.3 Å³ per formula unit, formation energy -22.99 eV per formula unit